Crystal structures (calculated, ±0.05 eV/atom)

### DyIr2Rh2B4
Space group P4_2mc (No. 105), 18 atoms in the conventional cell
Cell: a = 5.325 Å, c = 7.390 Å
Dy ×2; neighbours 6 Rh at 2.93–3.17 Å, 6 Ir at 2.96–3.16 Å, 12 B at 3.02–3.14 Å
B ×4; neighbours 1 B at 1.84 Å, 2 Rh at 2.19 Å, 3 Ir at 2.21–2.24 Å, 3 Dy at 3.04–3.09 Å
B ×4; neighbours 1 B at 1.82 Å, 2 Ir at 2.20 Å, 3 Rh at 2.21 Å, 3 Dy at 3.02–3.14 Å
Ir ×4; neighbours 5 B at 2.20–2.24 Å, 2 Ir at 2.64–2.68 Å, 4 Rh at 2.84–3.08 Å, 3 Dy at 2.96–3.16 Å
Rh ×4; neighbours 5 B at 2.19–2.22 Å, 2 Rh at 2.66 Å, 4 Ir at 2.84–3.08 Å, 3 Dy at 2.93–3.17 Å
Volume 104.8 Å³ per formula unit, formation energy -0.537 eV/atom
Same arrangement of atoms: ErIr2Rh2B4

### RbK2InF6
Space group Fm-3m (No. 225), 40 atoms in the conventional cell
Cell: a = 9.245 Å
K ×8; neighbours 12 F at 3.28 Å
Rb ×4; neighbours 6 F at 2.57 Å
In ×4; neighbours 6 F at 2.05 Å
F ×24; neighbours 1 In at 2.05 Å, 1 Rb at 2.57 Å, 4 K at 3.28 Å
Volume 197.5 Å³ per formula unit, formation energy -2.873 eV/atom
Same arrangement of atoms: K2CuCrF6, K2RhAuF6, RbK2AsCl6, CsK2ScF6

### Mg6NiCd
Space group Amm2 (No. 38), 16 atoms in the conventional cell
Cell: a = 4.811 Å, b = 6.190 Å, c = 10.512 Å
Mg ×4; neighbours 8 Mg at 2.99–3.12 Å, 2 Ni at 2.99–3.11 Å, 2 Cd at 3.05 Å
Mg ×4; neighbours 8 Mg at 2.90–3.24 Å, 2 Ni at 2.95 Å, 2 Cd at 3.01 Å
Mg ×2; neighbours 10 Mg at 2.90–3.20 Å, 2 Ni at 2.91 Å
Mg ×2; neighbours 2 Cd at 2.98 Å, 10 Mg at 2.99–3.10 Å
Cd ×2; neighbours 10 Mg at 2.98–3.05 Å, 2 Ni at 3.10 Å
Ni ×2; neighbours 10 Mg at 2.91–3.11 Å, 2 Cd at 3.10 Å
Volume 156.5 Å³ per formula unit, formation energy 0.014 eV/atom

### K4Nb8SiP4O34
Space group P1 (No. 1), 51 atoms in the conventional cell
Cell: a = 6.407 Å, b = 10.509 Å, c = 10.630 Å, α = 90.06 °, β = 90.27 °, γ = 90.08 °
K ×1; neighbours 12 O at 2.55–3.54 Å
K ×1; neighbours 9 O at 2.85–3.09 Å
K ×1; neighbours 12 O at 2.88–3.53 Å
K ×1; neighbours 12 O at 2.87–3.52 Å
Nb ×1; neighbours 6 O at 1.83–2.05 Å
Nb ×1; neighbours 6 O at 1.79–2.09 Å
Nb ×1; neighbours 6 O at 1.86–2.05 Å
Nb ×1; neighbours 6 O at 1.78–2.11 Å
Nb ×1; neighbours 6 O at 1.85–2.13 Å
Nb ×1; neighbours 6 O at 1.81–2.16 Å
Nb ×1; neighbours 6 O at 1.79–2.15 Å
Nb ×1; neighbours 6 O at 1.84–2.23 Å
Si ×1; neighbours 4 O at 1.60–1.67 Å
P ×1; neighbours 4 O at 1.51–1.54 Å
P ×1; neighbours 4 O at 1.52–1.54 Å
P ×1; neighbours 4 O at 1.52–1.54 Å
P ×1; neighbours 4 O at 1.52–1.55 Å
O ×1; neighbours 1 P at 1.54 Å, 1 Nb at 2.02 Å, 1 K at 2.90 Å
O ×1; neighbours 1 P at 1.54 Å, 1 Nb at 2.03 Å, 1 K at 2.96 Å
O ×1; neighbours 1 P at 1.54 Å, 1 Nb at 2.02 Å, 1 K at 2.87 Å
O ×1; neighbours 1 P at 1.54 Å, 1 Nb at 2.04 Å, 2 K at 2.95–3.52 Å
O ×1; neighbours 1 P at 1.55 Å, 1 Nb at 2.02 Å, 1 K at 2.90 Å
O ×1; neighbours 1 P at 1.53 Å, 1 Nb at 2.04 Å, 2 K at 2.93–3.53 Å
O ×1; neighbours 1 P at 1.54 Å, 1 Nb at 2.03 Å, 1 K at 2.89 Å
O ×1; neighbours 1 P at 1.54 Å, 1 Nb at 2.03 Å, 1 K at 2.98 Å
O ×1; neighbours 2 Nb at 1.79–2.05 Å, 1 K at 3.52 Å
O ×1; neighbours 2 Nb at 1.89 Å, 1 K at 3.50 Å
O ×1; neighbours 2 Nb at 1.83–1.97 Å, 1 K at 3.39 Å
O ×1; neighbours 2 Nb at 1.78–2.05 Å, 1 K at 3.52 Å
O ×1; neighbours 1 Si at 1.60 Å, 1 Nb at 2.11 Å, 1 K at 2.55 Å
O ×1; neighbours 1 Si at 1.62 Å, 1 Nb at 2.04 Å, 1 K at 2.58 Å
O ×1; neighbours 1 Si at 1.65 Å, 1 Nb at 1.96 Å, 1 K at 2.63 Å
O ×1; neighbours 1 Si at 1.67 Å, 1 Nb at 1.91 Å, 1 K at 2.67 Å
O ×1; neighbours 1 P at 1.52 Å, 1 Nb at 2.08 Å, 2 K at 3.11–3.14 Å
O ×1; neighbours 2 Nb at 1.85–2.23 Å, 2 K at 2.88–3.53 Å
O ×1; neighbours 2 Nb at 1.93–2.06 Å, 1 K at 2.85 Å
O ×1; neighbours 2 Nb at 1.84–1.99 Å, 1 K at 3.07 Å
O ×1; neighbours 2 Nb at 1.87–1.94 Å, 1 K at 3.03 Å
O ×1; neighbours 2 Nb at 1.81–2.09 Å, 1 K at 3.09 Å
O ×1; neighbours 2 Nb at 1.87–1.95 Å, 1 K at 3.09 Å
O ×1; neighbours 2 Nb at 1.79–2.11 Å, 1 K at 3.08 Å
O ×1; neighbours 2 Nb at 1.86–1.96 Å, 1 K at 3.07 Å
O ×1; neighbours 2 Nb at 1.84–2.00 Å, 1 K at 3.05 Å
O ×1; neighbours 2 Nb at 1.86–1.99 Å, 1 K at 3.16 Å
O ×1; neighbours 1 P at 1.52 Å, 1 Nb at 2.10 Å, 2 K at 3.00–3.54 Å
O ×1; neighbours 1 P at 1.51 Å, 1 Nb at 2.15 Å, 2 K at 3.05–3.22 Å
O ×1; neighbours 1 P at 1.52 Å, 1 Nb at 2.07 Å, 2 K at 3.01–3.38 Å
O ×1; neighbours 1 P at 1.52 Å, 1 Nb at 2.13 Å, 2 K at 3.07–3.09 Å
O ×1; neighbours 1 P at 1.53 Å, 1 Nb at 2.06 Å, 2 K at 3.01–3.48 Å
O ×1; neighbours 1 P at 1.52 Å, 1 Nb at 2.16 Å, 2 K at 3.05–3.13 Å
O ×1; neighbours 1 P at 1.52 Å, 1 Nb at 2.09 Å, 2 K at 3.01–3.50 Å
Volume 715.7 Å³ per formula unit, formation energy -2.780 eV/atom

### Ca4Ni3C5
Space group C2/m (No. 12), 24 atoms in the conventional cell
Cell: a = 11.091 Å, b = 3.761 Å, c = 9.773 Å, β = 112.95 °
Ca ×4; neighbours 5 C at 2.55–2.80 Å, 3 Ni at 2.90–3.60 Å, 9 Ca at 3.52–3.96 Å
Ca ×4; neighbours 5 C at 2.55–2.79 Å, 6 Ni at 3.02–3.18 Å, 8 Ca at 3.71–3.96 Å
Ni ×4; neighbours 2 C at 1.82–1.83 Å, 2 Ni at 2.63 Å, 6 Ca at 2.90–3.18 Å
Ni ×2; neighbours 2 C at 1.88 Å, 4 Ni at 2.63 Å, 6 Ca at 3.17–3.60 Å
C ×4; neighbours 1 C at 1.29 Å, 1 Ni at 1.82 Å, 4 Ca at 2.57–2.80 Å
C ×2; neighbours 4 Ni at 1.83–1.88 Å, 2 Ca at 2.55 Å
C ×4; neighbours 1 C at 1.29 Å, 5 Ca at 2.55–2.79 Å
Volume 187.7 Å³ per formula unit, formation energy -0.226 eV/atom

### Mn3Cr2FeP6O24
Space group P1 (No. 1), 36 atoms in the conventional cell
Cell: a = 8.154 Å, b = 8.213 Å, c = 8.375 Å, α = 61.49 °, β = 62.10 °, γ = 62.16 °
Mn ×1; neighbours 6 O at 1.84–2.19 Å
Mn ×1; neighbours 6 O at 1.86–2.20 Å
Mn ×1; neighbours 6 O at 1.85–2.22 Å
Cr ×1; neighbours 6 O at 1.97–2.11 Å
Cr ×1; neighbours 6 O at 1.98–2.06 Å
Fe ×1; neighbours 6 O at 1.87–2.12 Å
P ×1; neighbours 4 O at 1.51–1.56 Å
P ×1; neighbours 4 O at 1.49–1.58 Å
P ×1; neighbours 4 O at 1.49–1.57 Å
P ×1; neighbours 4 O at 1.49–1.58 Å
P ×1; neighbours 4 O at 1.50–1.57 Å
P ×1; neighbours 4 O at 1.50–1.54 Å
O ×1; neighbours 1 P at 1.49 Å, 1 Mn at 2.00 Å
O ×1; neighbours 1 P at 1.51 Å, 1 Mn at 1.86 Å
O ×1; neighbours 1 P at 1.58 Å, 1 Mn at 1.95 Å, 1 Cr at 2.04 Å
O ×1; neighbours 1 P at 1.51 Å, 1 Mn at 1.86 Å
O ×1; neighbours 1 P at 1.50 Å, 1 Fe at 1.90 Å
O ×1; neighbours 1 P at 1.57 Å, 1 Mn at 1.98 Å, 1 Cr at 2.06 Å
O ×1; neighbours 1 P at 1.56 Å, 1 Mn at 2.01 Å, 1 Cr at 2.11 Å
O ×1; neighbours 1 P at 1.57 Å, 1 Mn at 1.98 Å, 1 Cr at 2.05 Å
O ×1; neighbours 1 P at 1.51 Å, 1 Mn at 1.84 Å
O ×1; neighbours 1 P at 1.54 Å, 1 Cr at 1.98 Å, 1 Mn at 2.20 Å
O ×1; neighbours 1 P at 1.56 Å, 1 Cr at 2.02 Å, 1 Fe at 2.12 Å
O ×1; neighbours 1 P at 1.49 Å, 1 Mn at 2.00 Å
O ×1; neighbours 1 P at 1.50 Å, 1 Fe at 1.91 Å
O ×1; neighbours 1 P at 1.54 Å, 1 Cr at 1.97 Å, 1 Mn at 2.19 Å
O ×1; neighbours 1 P at 1.54 Å, 1 Cr at 1.98 Å, 1 Mn at 2.22 Å
O ×1; neighbours 1 P at 1.50 Å, 1 Fe at 1.87 Å
O ×1; neighbours 1 P at 1.58 Å, 1 Mn at 1.94 Å, 1 Cr at 2.06 Å
O ×1; neighbours 1 P at 1.56 Å, 1 Cr at 2.04 Å, 1 Fe at 2.08 Å
O ×1; neighbours 1 P at 1.57 Å, 1 Mn at 1.99 Å, 1 Cr at 2.05 Å
O ×1; neighbours 1 P at 1.51 Å, 1 Mn at 1.88 Å
O ×1; neighbours 1 P at 1.50 Å, 1 Mn at 1.88 Å
O ×1; neighbours 1 P at 1.56 Å, 1 Cr at 2.00 Å, 1 Fe at 2.05 Å
O ×1; neighbours 1 P at 1.51 Å, 1 Mn at 1.85 Å
O ×1; neighbours 1 P at 1.49 Å, 1 Mn at 2.01 Å
Volume 413.6 Å³ per formula unit, formation energy -2.301 eV/atom

### CoGeO3
Space group C2/c (No. 15), 40 atoms in the conventional cell
Cell: a = 9.612 Å, b = 8.976 Å, c = 5.154 Å, β = 101.09 °
Co ×4; neighbours 6 O at 2.05–2.13 Å
Co ×4; neighbours 6 O at 2.01–2.24 Å
Ge ×8; neighbours 4 O at 1.71–1.79 Å
O ×8; neighbours 2 Ge at 1.79 Å, 1 Co at 2.24 Å
O ×8; neighbours 1 Ge at 1.71 Å, 2 Co at 2.01–2.05 Å
O ×8; neighbours 1 Ge at 1.74 Å, 3 Co at 2.09–2.13 Å
Volume 54.5 Å³ per formula unit, formation energy -1.732 eV/atom

### Sm2NiIn3
Space group Pmm2 (No. 25), 6 atoms in the conventional cell
Cell: a = 3.645 Å, b = 4.702 Å, c = 8.174 Å
Sm ×1; neighbours 2 Ni at 3.04 Å, 10 In at 3.22–3.61 Å, 6 Sm at 3.64–4.70 Å
Sm ×1; neighbours 8 In at 3.09–3.40 Å, 4 Ni at 3.25 Å, 6 Sm at 3.64–4.70 Å
In ×1; neighbours 3 In at 2.81 Å, 6 Sm at 3.37–3.40 Å
In ×1; neighbours 2 Ni at 2.64 Å, 1 In at 2.82 Å, 6 Sm at 3.09–3.22 Å
In ×1; neighbours 1 Ni at 2.63 Å, 2 In at 2.81 Å, 6 Sm at 3.26–3.61 Å
Ni ×1; neighbours 3 In at 2.63 Å, 6 Sm at 3.04–3.25 Å
Volume 140.1 Å³ per formula unit, formation energy -0.573 eV/atom